Crystal structures (computed, ±1.2 kcal/mol per atom)

### ZnIn2O4
Space group Pnma (No. 62), 28 atoms in the conventional cell
Cell: a = 9.741 Å, b = 3.270 Å, c = 10.978 Å
Zn ×4 at 0.2465 0.7500 0.1623; neighbours 3 O at 1.89–1.94 Å
In ×4 at 0.9499 0.2500 0.1249; neighbours 6 O at 2.10–2.19 Å
In ×4 at 0.8996 0.2500 0.5967; neighbours 6 O at 2.13–2.22 Å
O ×4 at 0.6877 0.2500 0.6721; neighbours 1 Zn at 1.93 Å, 3 In at 2.18–2.22 Å
O ×4 at 0.6150 0.2500 0.9641; neighbours 1 Zn at 1.94 Å, 3 In at 2.19 Å
O ×4 at 0.0749 0.2500 0.2807; neighbours 3 In at 2.10–2.13 Å
O ×4 at 0.9150 0.2500 0.9330; neighbours 1 Zn at 1.89 Å, 3 In at 2.13–2.19 Å
Volume 87.4 Å³ per formula unit, formation energy -294 kcal/mol

### SiO2
Space group Pbcn (No. 60), 36 atoms in the conventional cell
Cell: a = 8.667 Å, b = 10.377 Å, c = 4.810 Å
Si ×8 at 0.2866 0.9158 0.0632; neighbours 4 O at 1.60–1.62 Å
Si ×4 at 0.0000 0.7829 0.2500; neighbours 4 O at 1.61 Å
O ×8 at 0.8911 0.8703 0.4475; neighbours 2 Si at 1.61 Å
O ×8 at 0.3948 0.8012 0.9570; neighbours 2 Si at 1.60 Å
O ×8 at 0.1795 0.4563 0.3814; neighbours 2 Si at 1.61 Å
Volume 36.1 Å³ per formula unit, formation energy -218 kcal/mol

### TmP5O14
Space group C2/c (No. 15), 160 atoms in the conventional cell
Cell: a = 12.798 Å, b = 12.684 Å, c = 12.323 Å, β = 91.24 °
Tm ×4 at 0.5000 0.5202 0.2500; neighbours 8 O at 2.28–2.33 Å
Tm ×4 at 0.5000 0.9696 0.2500; neighbours 8 O at 2.24–2.36 Å
P ×8 at 0.1462 0.0342 0.9983; neighbours 4 O at 1.46–1.63 Å
P ×8 at 0.3177 0.1374 0.1088; neighbours 4 O at 1.46–1.56 Å
P ×8 at 0.4752 0.1510 0.4672; neighbours 4 O at 1.46–1.63 Å
P ×8 at 0.6495 0.6683 0.6023; neighbours 4 O at 1.46–1.56 Å
P ×8 at 0.6766 0.7492 0.2600; neighbours 4 O at 1.47–1.62 Å
O ×8 at 0.4391 0.0971 0.3668; neighbours 1 P at 1.48 Å, 1 Tm at 2.31 Å
O ×8 at 0.4752 0.0998 0.5736; neighbours 1 P at 1.46 Å, 1 Tm at 2.36 Å
O ×8 at 0.0764 0.0653 0.0866; neighbours 1 P at 1.48 Å, 1 Tm at 2.33 Å
O ×8 at 0.1129 0.0379 0.8842; neighbours 1 P at 1.46 Å, 1 Tm at 2.29 Å
O ×8 at 0.2508 0.1041 0.0068; neighbours 2 P at 1.56–1.61 Å
O ×8 at 0.4091 0.1987 0.0555; neighbours 2 P at 1.56–1.63 Å
O ×8 at 0.6528 0.0487 0.3217; neighbours 1 P at 1.46 Å, 1 Tm at 2.35 Å
O ×8 at 0.6141 0.3447 0.7837; neighbours 1 P at 1.47 Å, 1 Tm at 2.28 Å
O ×8 at 0.3721 0.8506 0.2683; neighbours 1 P at 1.47 Å, 1 Tm at 2.24 Å
O ×8 at 0.2577 0.7719 0.6643; neighbours 2 P at 1.55–1.61 Å
O ×8 at 0.2453 0.7627 0.1359; neighbours 2 P at 1.56–1.62 Å
O ×8 at 0.1947 0.9182 0.0262; neighbours 2 P at 1.56–1.63 Å
O ×8 at 0.5891 0.3714 0.1924; neighbours 1 P at 1.46 Å, 1 Tm at 2.32 Å
O ×8 at 0.4130 0.7399 0.9794; neighbours 2 P at 1.56–1.61 Å
Volume 250.0 Å³ per formula unit, formation energy -1230 kcal/mol

### CaMg6Y
Space group Amm2 (No. 38), 16 atoms in the conventional cell
Cell: a = 5.204 Å, b = 6.915 Å, c = 11.451 Å
Ca ×2 at 0.5000 0.0000 0.9029; neighbours 12 Mg at 3.31–3.46 Å, 2 Y at 4.38 Å
Y ×2 at 0.0000 0.0000 0.5958; neighbours 12 Mg at 3.27–3.46 Å, 2 Ca at 4.38 Å
Mg ×4 at 0.5000 0.2657 0.6617; neighbours 7 Mg at 3.18–3.35 Å, 2 Y at 3.27 Å, 2 Ca at 3.32–3.38 Å
Mg ×2 at 0.5000 0.0000 0.4180; neighbours 8 Mg at 3.18–3.35 Å, 2 Y at 3.30 Å, 2 Ca at 3.46 Å
Mg ×4 at 0.0000 0.2264 0.3357; neighbours 7 Mg at 3.13–3.46 Å, 2 Ca at 3.31 Å, 2 Y at 3.34–3.36 Å
Mg ×2 at 0.0000 0.0000 0.0884; neighbours 8 Mg at 3.18–3.46 Å, 2 Ca at 3.36 Å, 2 Y at 3.46 Å
Volume 206.0 Å³ per formula unit, formation energy -11 kcal/mol

### Sr4Cu3ClO6
Space group Im-3m (No. 229), 28 atoms in the conventional cell
Cell: a = 7.605 Å
Sr ×8 at 0.2500 0.2500 0.2500; neighbours 6 O at 2.69 Å, 2 Cl at 3.29 Å
Cu ×6 at 0.5000 0.5000 0.0000; neighbours 4 O at 1.90 Å
Cl ×2 at 0.0000 0.0000 0.0000; neighbours 8 Sr at 3.29 Å
O ×12 at 0.5000 0.2500 0.0000; neighbours 2 Cu at 1.90 Å, 4 Sr at 2.69 Å
Volume 219.9 Å³ per formula unit, formation energy -639 kcal/mol

### MnH3C5NO6
Space group C2/c (No. 15), 64 atoms in the conventional cell
Cell: a = 13.609 Å, b = 7.865 Å, c = 8.622 Å, β = 123.30 °
Mn ×4 at 0.7500 0.7500 0.5000; neighbours 6 O at 1.91–2.17 Å
H ×4 at 0.5000 0.8617 0.2500; neighbours 1 C at 1.09 Å
H ×8 at 0.3087 0.4519 0.2759; neighbours 1 C at 1.10 Å
C ×4 at 0.0000 0.2230 0.2500; neighbours 1 H at 1.09 Å, 2 O at 1.26 Å
C ×8 at 0.7361 0.0189 0.2697; neighbours 1 H at 1.10 Å, 2 O at 1.24–1.28 Å
C ×8 at 0.5307 0.2295 0.4147; neighbours 1 N at 1.24 Å
N ×4 at 0.5000 0.2314 0.2500; neighbours 2 C at 1.24 Å
O ×8 at 0.0958 0.1440 0.3468; neighbours 1 C at 1.26 Å, 1 Mn at 1.95 Å
O ×8 at 0.6951 0.9562 0.3597; neighbours 1 C at 1.28 Å, 1 Mn at 1.91 Å
O ×8 at 0.3036 0.1514 0.3223; neighbours 1 C at 1.24 Å, 1 Mn at 2.17 Å
Volume 192.8 Å³ per formula unit, formation energy -187 kcal/mol

### NaMgF3
Space group Cmcm (No. 63), 20 atoms in the conventional cell
Cell: a = 2.973 Å, b = 9.946 Å, c = 7.295 Å
Na ×4 at 0.0000 0.2563 0.7500; neighbours 8 F at 2.27–2.53 Å
Mg ×4 at 0.0000 0.0000 0.5000; neighbours 6 F at 1.96–1.99 Å
F ×8 at 0.0000 0.3734 0.4422; neighbours 2 Mg at 1.99 Å, 3 Na at 2.42–2.53 Å
F ×4 at 0.5000 0.4282 0.7500; neighbours 2 Mg at 1.96 Å, 2 Na at 2.27 Å
Volume 53.9 Å³ per formula unit, formation energy -407 kcal/mol

### Mn6O5F7
Space group P1 (No. 1), 18 atoms in the conventional cell
Cell: a = 4.685 Å, b = 5.631 Å, c = 7.739 Å, α = 85.76 °, β = 86.39 °, γ = 84.65 °
Mn ×1 at 0.5004 0.4856 0.0093; neighbours 3 O at 1.88–1.93 Å, 3 F at 1.99–2.15 Å
Mn ×1 at 0.5625 0.8385 0.6675; neighbours 3 O at 2.04–2.09 Å, 3 F at 2.21–2.56 Å
Mn ×1 at 0.5059 0.1706 0.3214; neighbours 3 O at 1.87–1.92 Å, 3 F at 1.99–2.24 Å
Mn ×1 at 0.9730 0.3319 0.6793; neighbours 2 O at 1.81–1.86 Å, 4 F at 1.99–2.10 Å
Mn ×1 at 0.9934 0.6687 0.3297; neighbours 2 O at 1.86–1.91 Å, 4 F at 1.98–2.07 Å
Mn ×1 at 0.9836 0.0088 0.9943; neighbours 2 O at 1.84 Å, 4 F at 1.95–2.11 Å
O ×1 at 0.8326 0.0514 0.7795; neighbours 3 Mn at 1.84–2.09 Å
O ×1 at 0.7028 0.2069 0.1040; neighbours 3 Mn at 1.85–1.88 Å
O ×1 at 0.7055 0.5241 0.7942; neighbours 3 Mn at 1.81–2.04 Å
O ×1 at 0.7051 0.8863 0.4137; neighbours 3 Mn at 1.86–2.04 Å
O ×1 at 0.2955 0.4585 0.2325; neighbours 3 Mn at 1.91 Å
F ×1 at 0.7817 0.3851 0.4391; neighbours 3 Mn at 2.06–2.14 Å
F ×1 at 0.8044 0.7000 0.1062; neighbours 3 Mn at 1.98–2.15 Å
F ×1 at 0.2854 0.1428 0.5494; neighbours 3 Mn at 1.99–2.23 Å
F ×1 at 0.2923 0.7839 0.9087; neighbours 3 Mn at 1.95–2.21 Å
F ×1 at 0.1570 0.6166 0.5678; neighbours 3 Mn at 2.00–2.56 Å
F ×1 at 0.1875 0.9587 0.2100; neighbours 3 Mn at 1.96–2.24 Å
F ×1 at 0.2314 0.2816 0.8936; neighbours 3 Mn at 2.07–2.10 Å
Volume 202.4 Å³ per formula unit, formation energy -1007 kcal/mol


GZnIn, G = Ce, Pr, Nd, Sm, Gd, Ho and Er, space group P6_3mc (No. 186) (±5 kJ/mol per atom)

compound  a (Å)  c (Å)  formation energy (kJ/mol)
CeZnIn    4.718  7.580  -165
PrZnIn    4.686  7.544  -172
NdZnIn    4.667  7.494  -172
SmZnIn    4.641  7.399  -170
GdZnIn    4.627  7.302  -167
HoZnIn    4.585  7.183  -167
ErZnIn    4.573  7.155  -164